# Crystal structures (computed, ±5 kJ/mol per atom)

### LiSrGe2
Space group Pnma (No. 62), 16 atoms in the conventional cell
Cell: a = 7.139 Å, b = 4.421 Å, c = 11.522 Å
Sr ×4 at 0.6370 0.7500 0.6439
Li ×4 at 0.6257 0.7500 0.9402
Ge ×4 at 0.9631 0.2500 0.6612
Ge ×4 at 0.8095 0.2500 0.8567
Volume 90.9 Å³ per formula unit, formation energy -216 kJ/mol

---

### LiTbGe
Space group P-62m (No. 189), 9 atoms in the conventional cell
Cell: a = 7.050 Å, c = 4.243 Å
Li ×3 at 0.7674 0.7674 0.5000
Tb ×3 at 0.4235 0.4235 0.0000
Ge ×1 at 0.0000 0.0000 0.0000
Ge ×2 at 0.6667 0.3333 0.5000
Volume 60.9 Å³ per formula unit, formation energy -224 kJ/mol
Same arrangement of atoms: PuNiAl, LiPrGe, MgYTl, MgErGa

---

### LiGeTe2
Space group P-1 (No. 2), 24 atoms in the conventional cell
Cell: a = 7.200 Å, b = 9.036 Å, c = 11.248 Å, α = 75.92 °, β = 77.09 °, γ = 70.61 °
Li ×2 at 0.9832 0.6513 0.8102
Li ×2 at 0.5314 0.6777 0.3216
Li ×1 at 0.5000 0.0000 0.0000
Li ×1 at 0.0000 0.0000 0.5000
Ge ×2 at 0.0656 0.6110 0.4500
Ge ×2 at 0.9596 0.9601 0.2072
Ge ×2 at 0.0493 0.7407 0.0971
Te ×2 at 0.7560 0.6648 0.0720
Te ×2 at 0.6972 0.1996 0.1000
Te ×2 at 0.2754 0.5182 0.2435
Te ×2 at 0.2665 0.6674 0.5820
Te ×2 at 0.7474 0.8503 0.4084
Te ×2 at 0.2557 0.0124 0.2541
Volume 110.2 Å³ per formula unit, formation energy -191 kJ/mol

---

### LiTm2Ge4
Space group Amm2 (No. 38), 14 atoms in the conventional cell
Cell: a = 3.910 Å, b = 4.007 Å, c = 16.642 Å
Li ×2 at 0.0000 0.0000 0.6714
Tm ×2 at 0.0000 0.5000 0.3882
Tm ×2 at 0.5000 0.5000 0.5996
Ge ×2 at 0.0000 0.0000 0.2558
Ge ×2 at 0.5000 0.5000 0.2542
Ge ×2 at 0.0000 0.0000 0.5320
Ge ×2 at 0.5000 0.0000 0.4379
Volume 130.4 Å³ per formula unit, formation energy -422 kJ/mol

---

### LiTmGe
Space group P-62m (No. 189), 9 atoms in the conventional cell
Cell: a = 6.939 Å, c = 4.183 Å
Li ×3 at 0.2330 0.0000 0.0000
Tm ×3 at 0.5757 0.0000 0.5000
Ge ×2 at 0.3333 0.6667 0.0000
Ge ×1 at 0.0000 0.0000 0.5000
Volume 58.1 Å³ per formula unit, formation energy -225 kJ/mol
Same arrangement of atoms: ZrRuAs, DyCuAl, MgGdTl, LiLuGe

---

### LiYGe
Space group P-62m (No. 189), 9 atoms in the conventional cell
Cell: a = 7.041 Å, c = 4.222 Å
Li ×3 at 0.2325 0.0000 0.5000
Y ×3 at 0.0000 0.5769 0.0000
Ge ×2 at 0.3333 0.6667 0.5000
Ge ×1 at 0.0000 0.0000 0.0000
Volume 60.4 Å³ per formula unit, formation energy -232 kJ/mol
Same arrangement of atoms: MgTmIn, MgPrGa, MgErGa, MgLaGa

---

### Li2YbGe
Space group Fm-3m (No. 225), 16 atoms in the conventional cell
Cell: a = 6.559 Å
Li ×8 at 0.7500 0.2500 0.2500
Yb ×4 at 0.0000 0.0000 0.5000
Ge ×4 at 0.0000 0.0000 0.0000
Volume 70.5 Å³ per formula unit, formation energy -163 kJ/mol
Same arrangement of atoms: LaAu2Sn, LaZn2Cd, CeAgAu2, NdAu2Zn

---

### LiYbGe2
Space group Pnma (No. 62), 16 atoms in the conventional cell
Cell: a = 7.879 Å, b = 3.869 Å, c = 10.459 Å
Li ×4 at 0.4886 0.2500 0.3923
Yb ×4 at 0.1337 0.2500 0.6365
Ge ×4 at 0.3450 0.7500 0.8170
Ge ×4 at 0.2661 0.7500 0.4384
Volume 79.7 Å³ per formula unit, formation energy -218 kJ/mol

# Crystal structure (±1.2 kcal/mol per atom)

Li2ZnGe
Space group F-43m (No. 216), 16 atoms in the conventional cell
Cell: a = 6.105 Å
Li ×4 at 0.7500 0.7500 0.2500; neighbours 4 Ge at 2.64 Å, 4 Li at 2.64 Å, 6 Zn at 3.05 Å
Li ×4 at 0.0000 0.5000 0.0000; neighbours 4 Zn at 2.64 Å, 4 Li at 2.64 Å, 6 Ge at 3.05 Å
Zn ×4 at 0.2500 0.2500 0.7500; neighbours 4 Ge at 2.64 Å, 10 Li at 2.64–3.05 Å
Ge ×4 at 0.0000 0.0000 0.0000; neighbours 10 Li at 2.64–3.05 Å, 4 Zn at 2.64 Å
Volume 56.9 Å³ per formula unit, formation energy -32 kcal/mol